# Mixtures of solids and their lowest-energy products at 0 K (calculated, from a machine-learned potential)

RuS2 + Cu: no products of lower energy found
MoSe2 + PdSe: no products of lower energy found
2 TiS2 + 3 Mg → 3 MgS + Ti2S   -5.56 ± 0.3 eV
WS2 + TiS2: no products of lower energy found
CoBr2 + 2 Na → Co + 2 NaBr   -5.26 ± 0.1 eV
ScF3 + RuF3: no products of lower energy found
AuF3 + Fe → Au + FeF3   -6.49 ± 0.1 eV
AgBr + CaBr2: no products of lower energy found
Nb2O5 + Ce2O3 → 2 CeNbO4   -2.40 ± 0.2 eV
2 IrBr3 + 3 Mg → 2 Ir + 3 MgBr2   -12.95 ± 0.2 eV

---

3 RuS2 + 4 La ⟶ 3 Ru + 2 La2S3   -429 ± 10 kcal/mol
HgF2 + TiF4: no products of lower energy found
TiF4 + ZrF4: no products of lower energy found

---

RuS2 + Th -> Ru + ThS2   -4.82 ± 0.3 eV
Au2O3 + 3 MoO2 -> 2 Au + 3 MoO3   -4.81 ± 0.3 eV
5 Ce2S3 + 4 PdS2 -> Ce10S19 + 4 PdS   -1.26 ± 0.8 eV
ThI4 + Nb: no products of lower energy found
3 Ag2S + 2 Tb -> 6 Ag + Tb2S3   -11.06 ± 0.4 eV
Lu2O3 + BeO: no products of lower energy found
PCl3 + Ga -> P + GaCl3   -2.10 ± 0.1 eV
XeF2 + Fe -> Xe + FeF2   -5.83 ± 0.08 eV
TbBr3 + SmBr3: no products of lower energy found
2 MgO + 3 Ca -> CaMg2 + 2 CaO   -1.01 ± 0.14 eV

---

RuS2 + Hg: no products of lower energy found
6 NbI5 + 7 Co = 7 CoI2 + 2 Nb3I8   -77 ± 18 kcal/mol

---

3 RuS2 + 13 Sn -> Ru3Sn7 + 6 SnS   -60 ± 17 kcal/mol
AcN + Hf3N4: no products of lower energy found
3 CuF2 + 2 Lu -> 3 Cu + 2 LuF3   -417 ± 5 kcal/mol
PrBr3 + Co: no products of lower energy found
K2O + Re: no products of lower energy found
GeTe + Mg -> Ge + MgTe   -47 ± 3 kcal/mol

---

# Relaxed crystal structures (±0.7 kcal/mol per atom)

### Ru2C6SbCl7O6
Space group P2_1/c (No. 14), 88 atoms in the conventional cell
Cell: a = 9.132 Å, b = 11.778 Å, c = 16.642 Å, β = 100.12 °
Sb ×4 at 0.3662 0.8608 0.8793
Ru ×4 at 0.1297 0.5366 0.5900
Ru ×4 at 0.8057 0.5367 0.9723
C ×4 at 0.1459 0.3626 0.1102
C ×4 at 0.8024 0.9654 0.8066
C ×4 at 0.3178 0.3569 0.9859
C ×4 at 0.7342 0.3411 0.3858
C ×4 at 0.6355 0.4837 0.8993
C ×4 at 0.0207 0.3817 0.3662
Cl ×4 at 0.3081 0.0613 0.0257
Cl ×4 at 0.9778 0.4000 0.9302
Cl ×4 at 0.4773 0.2523 0.1870
Cl ×4 at 0.2496 0.9016 0.4294
Cl ×4 at 0.8425 0.1729 0.2252
Cl ×4 at 0.5887 0.9663 0.1835
Cl ×4 at 0.0396 0.6185 0.4570
O ×4 at 0.6544 0.2670 0.3765
O ×4 at 0.3920 0.2966 0.9585
O ×4 at 0.2333 0.0767 0.2547
O ×4 at 0.1071 0.3310 0.3406
O ×4 at 0.4692 0.9539 0.6419
O ×4 at 0.8795 0.6916 0.8379
Volume 440.5 Å³ per formula unit, formation energy -467 kcal/mol

### MgY2Se4
Space group Pca2_1 (No. 29), 56 atoms in the conventional cell
Cell: a = 13.116 Å, b = 7.806 Å, c = 13.255 Å
Y ×4 at 0.6062 0.3791 0.6858
Y ×4 at 0.6295 0.8788 0.3266
Y ×4 at 0.6325 0.1247 0.9890
Y ×4 at 0.6338 0.6249 0.9899
Mg ×4 at 0.6066 0.8730 0.6898
Mg ×4 at 0.6288 0.3721 0.3212
Se ×4 at 0.5104 0.3786 0.8783
Se ×4 at 0.5356 0.8776 0.1303
Se ×4 at 0.5180 0.8707 0.8697
Se ×4 at 0.5431 0.3708 0.1369
Se ×4 at 0.7117 0.3740 0.5036
Se ×4 at 0.7121 0.8757 0.5203
Se ×4 at 0.7303 0.6244 0.7777
Se ×4 at 0.7278 0.1269 0.7779
Volume 169.6 Å³ per formula unit, formation energy -322 kcal/mol